Crystal structures (computed, from a machine-learned potential, ±0.05 eV per atom)

VS
Space group P6_3/mmc (No. 194), 4 atoms in the conventional cell
Cell: a = 3.203 Å, c = 6.391 Å
V ×2 at 0.6667 0.3333 0.7500; neighbours 6 S at 2.44 Å
S ×2 at 0.0000 0.0000 0.5000; neighbours 6 V at 2.44 Å
Volume 28.4 Å³ per formula unit, formation energy -1.48 eV per formula unit

Sr5Ru2N6
Space group C2/c (No. 15), 52 atoms in the conventional cell
Cell: a = 10.411 Å, b = 6.803 Å, c = 13.143 Å, β = 102.76 °
Sr ×8 at 0.5623 0.2381 0.4988; neighbours 6 N at 2.66–3.14 Å
Sr ×8 at 0.1591 0.8974 0.2183; neighbours 5 N at 2.51–2.73 Å
Sr ×4 at 0.5000 0.8789 0.2500; neighbours 6 N at 2.55–2.80 Å
Ru ×8 at 0.7692 0.0997 0.0578; neighbours 4 N at 1.84–2.49 Å, 1 Ru at 2.53 Å
N ×8 at 0.9457 0.0487 0.1252; neighbours 1 Ru at 1.89 Å, 5 Sr at 2.51–2.77 Å
N ×8 at 0.6454 0.0430 0.1422; neighbours 1 Ru at 1.92 Å, 5 Sr at 2.55–2.85 Å
N ×8 at 0.2917 0.9621 0.0807; neighbours 2 Ru at 1.84–2.49 Å, 4 Sr at 2.54–3.14 Å
Volume 227.0 Å³ per formula unit, formation energy -5.72 eV per formula unit

AgH18C4N8S4BrO
Space group P2_1/c (No. 14), 148 atoms in the conventional cell
Cell: a = 6.259 Å, b = 11.102 Å, c = 24.673 Å, β = 94.59 °
Ag ×4 at 0.1152 0.1155 0.4923; neighbours 4 S at 2.52–2.75 Å
H ×4 at 0.5494 0.1422 0.3699; neighbours 1 N at 1.02 Å
H ×4 at 0.7598 0.1753 0.4196; neighbours 1 N at 1.01 Å
H ×4 at 0.5497 0.9714 0.3218; neighbours 1 N at 1.01 Å
H ×4 at 0.7581 0.8652 0.3333; neighbours 1 N at 1.01 Å
H ×4 at 0.3988 0.4025 0.4090; neighbours 1 N at 1.01 Å
H ×4 at 0.3763 0.3199 0.4683; neighbours 1 N at 1.01 Å
H ×4 at 0.1058 0.4703 0.3590; neighbours 1 N at 1.01 Å
H ×4 at 0.8521 0.4384 0.3788; neighbours 1 N at 1.01 Å
H ×4 at 0.6828 0.3362 0.6368; neighbours 1 N at 1.01 Å
H ×4 at 0.8043 0.2171 0.6052; neighbours 1 N at 1.01 Å
H ×4 at 0.3384 0.3847 0.6120; neighbours 1 N at 1.01 Å
H ×4 at 0.1978 0.3171 0.5559; neighbours 1 N at 1.01 Å
H ×4 at 0.8306 0.4431 0.2717; neighbours 1 N at 1.01 Å
H ×4 at 0.0893 0.4205 0.2529; neighbours 1 N at 1.01 Å
H ×4 at 0.5923 0.2869 0.2675; neighbours 1 N at 1.01 Å
H ×4 at 0.6521 0.1531 0.2346; neighbours 1 N at 1.01 Å
H ×4 at 0.2102 0.0631 0.3450; neighbours 1 O at 0.97 Å
H ×4 at 0.2352 0.1276 0.2898; neighbours 1 O at 0.97 Å
C ×4 at 0.7837 0.0172 0.3795; neighbours 2 N at 1.32 Å, 1 S at 1.73 Å
C ×4 at 0.0961 0.3824 0.4315; neighbours 2 N at 1.33 Å, 1 S at 1.72 Å
C ×4 at 0.5010 0.2545 0.5748; neighbours 2 N at 1.33 Å, 1 S at 1.71 Å
C ×4 at 0.8913 0.2772 0.2400; neighbours 2 N at 1.33 Å, 1 S at 1.71 Å
S ×4 at 0.0257 0.9740 0.4130; neighbours 1 C at 1.73 Å, 2 Ag at 2.54–2.75 Å
S ×4 at 0.9287 0.3238 0.4768; neighbours 1 C at 1.72 Å, 1 Ag at 2.61 Å
S ×4 at 0.5025 0.1472 0.5249; neighbours 1 C at 1.71 Å, 1 Ag at 2.52 Å
S ×4 at 0.0738 0.1911 0.2092; neighbours 1 C at 1.71 Å
Br ×4 at 0.4812 0.4721 0.3173
N ×4 at 0.6917 0.1204 0.3902; neighbours 2 H at 1.01 Å, 1 C at 1.32 Å
N ×4 at 0.6926 0.9464 0.3409; neighbours 2 H at 1.01 Å, 1 C at 1.33 Å
N ×4 at 0.3078 0.3733 0.4385; neighbours 2 H at 1.01 Å, 1 C at 1.33 Å
N ×4 at 0.0118 0.4422 0.3881; neighbours 2 H at 1.01 Å, 1 C at 1.33 Å
N ×4 at 0.6773 0.2723 0.6076; neighbours 2 H at 1.01 Å, 1 C at 1.33 Å
N ×4 at 0.3306 0.3224 0.5820; neighbours 2 H at 1.01 Å, 1 C at 1.33 Å
N ×4 at 0.9402 0.3889 0.2561; neighbours 2 H at 1.01 Å, 1 C at 1.33 Å
N ×4 at 0.6969 0.2358 0.2483; neighbours 2 H at 1.01 Å, 1 C at 1.33 Å
O ×4 at 0.3154 0.0944 0.3218; neighbours 2 H at 0.97 Å
Volume 427.3 Å³ per formula unit, formation energy -10.79 eV per formula unit


Crystal structures (±0.05 eV/atom)

### Gd2MnGa6
Space group Fm-3m (No. 225), 36 atoms in the conventional cell
Cell: a = 8.712 Å
Gd ×8 at 0.2500 0.7500 0.7500
Mn ×4 at 0.0000 0.0000 0.0000
Ga ×24 at 0.0000 0.7184 0.0000
Volume 165.3 Å³ per formula unit, formation energy -0.619 eV/atom

### AlBiSCl4
Space group I-4 (No. 82), 56 atoms in the conventional cell
Cell: a = 11.743 Å, c = 10.990 Å
Al ×8 at 0.6970 0.9300 0.0352
Bi ×8 at 0.0615 0.8452 0.6190
S ×8 at 0.8593 0.9451 0.6255
Cl ×8 at 0.8027 0.6789 0.3789
Cl ×8 at 0.3654 0.4499 0.6127
Cl ×8 at 0.6081 0.8462 0.1807
Cl ×8 at 0.0899 0.3682 0.0192
Volume 189.4 Å³ per formula unit, formation energy -1.334 eV/atom

### CoCr2Fe3P6O24
Space group R3 (No. 146), 108 atoms in the conventional cell
Cell: a = 8.495 Å, c = 19.821 Å
Cr ×3 at 0.6667 0.3333 0.3343
Cr ×3 at 0.6667 0.3333 0.8331
Fe ×3 at 0.6667 0.3333 0.1876
Fe ×3 at 0.6667 0.3333 0.9796
Fe ×3 at 0.6667 0.3333 0.6870
Co ×3 at 0.6667 0.3333 0.4799
P ×9 at 0.3334 0.9658 0.9163
P ×9 at 0.7000 0.9997 0.7503
O ×9 at 0.6544 0.1273 0.0211
O ×9 at 0.1664 0.9906 0.9292
O ×9 at 0.3208 0.8605 0.8532
O ×9 at 0.4997 0.1585 0.9040
O ×9 at 0.7939 0.9882 0.8129
O ×9 at 0.5078 0.8329 0.7383
O ×9 at 0.6738 0.1663 0.7622
O ×9 at 0.4602 0.1418 0.6452
Volume 413.0 Å³ per formula unit, formation energy -2.210 eV/atom